# Relaxed crystal structures (calculated, machine-learned potential, ±1.2 kcal/mol per atom)

LiFe2OF5
Space group Cc (No. 9), 72 atoms in the conventional cell
Cell: a = 6.532 Å, b = 6.532 Å, c = 18.030 Å, β = 90.03 °
Li ×4 at 0.4999 0.5056 0.0009; neighbours 5 F at 2.00–2.09 Å, 1 O at 2.03 Å
Li ×4 at 0.5071 0.9990 0.7509; neighbours 5 F at 2.00–2.09 Å, 1 O at 2.03 Å
Fe ×4 at 0.5010 0.4739 0.8337; neighbours 1 O at 1.80 Å, 5 F at 1.97–2.05 Å
Fe ×4 at 0.0125 0.0011 0.6607; neighbours 1 O at 1.80 Å, 5 F at 1.96–2.04 Å
Fe ×4 at 0.5015 0.9884 0.4107; neighbours 1 O at 1.80 Å, 5 F at 1.97–2.05 Å
Fe ×4 at 0.4747 0.0014 0.5837; neighbours 1 O at 1.80 Å, 5 F at 1.97–2.05 Å
O ×4 at 0.1993 0.9997 0.5873; neighbours 2 Fe at 1.80 Å, 1 Li at 2.03 Å
O ×4 at 0.5026 0.8014 0.3373; neighbours 2 Fe at 1.80 Å, 1 Li at 2.03 Å
F ×4 at 0.2010 0.9985 0.9157; neighbours 2 Fe at 1.97 Å, 1 Li at 2.02 Å
F ×4 at 0.1945 0.0001 0.7496; neighbours 2 Fe at 1.98 Å, 1 Li at 2.04 Å
F ×4 at 0.5006 0.8122 0.9981; neighbours 2 Fe at 1.97–2.05 Å, 1 Li at 2.00 Å
F ×4 at 0.5008 0.8071 0.4997; neighbours 2 Fe at 1.98 Å, 1 Li at 2.04 Å
F ×4 at 0.5024 0.7870 0.8379; neighbours 2 Fe at 1.97–2.05 Å, 1 Li at 2.09 Å
F ×4 at 0.4991 0.7998 0.1658; neighbours 2 Fe at 1.97 Å, 1 Li at 2.02 Å
F ×4 at 0.4992 0.8013 0.6660; neighbours 2 Fe at 1.96–1.98 Å, 1 Li at 2.00 Å
F ×4 at 0.8138 1.0000 0.7482; neighbours 2 Fe at 1.97–2.04 Å, 1 Li at 2.00 Å
F ×4 at 0.8021 0.9980 0.9161; neighbours 2 Fe at 1.97 Å, 1 Li at 2.00 Å
F ×4 at 0.7878 0.9996 0.5879; neighbours 2 Fe at 1.97–2.05 Å, 1 Li at 2.09 Å
Volume 96.2 Å³ per formula unit, formation energy -527 kcal/mol

CaZn2H10O8
Space group P2_1/c (No. 14), 42 atoms in the conventional cell
Cell: a = 6.362 Å, b = 10.879 Å, c = 5.747 Å, β = 102.91 °
Ca ×2 at 0.5000 0.5000 0.0000; neighbours 6 O at 2.33–2.36 Å
Zn ×4 at 0.9653 0.3334 0.8389; neighbours 4 O at 1.94–1.99 Å
H ×4 at 0.9639 0.3951 0.2360; neighbours 1 O at 0.98 Å
H ×4 at 0.1679 0.4449 0.5917; neighbours 1 O at 0.96 Å
H ×4 at 0.6032 0.3798 0.5931; neighbours 1 O at 0.97 Å
H ×4 at 0.3079 0.3297 0.2577; neighbours 1 O at 0.99 Å
H ×4 at 0.5317 0.2607 0.2720; neighbours 1 O at 0.99 Å
O ×4 at 0.0338 0.3207 0.1928; neighbours 1 H at 0.98 Å, 2 Zn at 1.97–1.99 Å
O ×4 at 0.1574 0.4578 0.7544; neighbours 1 H at 0.96 Å, 1 Zn at 1.96 Å, 1 Ca at 2.36 Å
O ×4 at 0.6605 0.3727 0.7637; neighbours 1 H at 0.97 Å, 1 Zn at 1.94 Å, 1 Ca at 2.33 Å
O ×4 at 0.4637 0.3427 0.2723; neighbours 2 H at 0.99 Å, 1 Ca at 2.36 Å
Volume 193.8 Å³ per formula unit, formation energy -723 kcal/mol